Crystal structures (computed, machine-learned potential, ±3 kJ/mol per atom)

### Li14W7O32
Space group P1 (No. 1), 53 atoms in the conventional cell
Cell: a = 8.072 Å, b = 8.305 Å, c = 10.375 Å, α = 82.37 °, β = 83.61 °, γ = 89.87 °
Li ×1 at 0.2297 0.9672 0.7355; neighbours 5 O at 1.88–2.38 Å
Li ×1 at 0.7982 0.8243 0.9253; neighbours 5 O at 1.86–2.44 Å
Li ×1 at 0.0919 0.8339 0.0375; neighbours 5 O at 1.87–2.46 Å
Li ×1 at 0.9698 0.1470 0.2084; neighbours 4 O at 1.87–1.93 Å
Li ×1 at 0.1250 0.2382 0.7875; neighbours 4 O at 1.84–2.01 Å
Li ×1 at 0.7712 0.1386 0.0031; neighbours 5 O at 1.94–2.06 Å
Li ×1 at 0.3269 0.6461 0.0185; neighbours 4 O at 1.87–2.05 Å
Li ×1 at 0.4072 0.9699 0.3947; neighbours 4 O at 1.94–2.33 Å
Li ×1 at 0.0824 0.6253 0.2783; neighbours 3 O at 1.92 Å
Li ×1 at 0.6403 0.9885 0.6701; neighbours 4 O at 2.00–2.06 Å
Li ×1 at 0.9860 0.7003 0.5621; neighbours 4 O at 1.97–2.08 Å
Li ×1 at 0.6086 0.4190 0.9873; neighbours 5 O at 1.88–2.18 Å
Li ×1 at 0.6742 0.2586 0.3819; neighbours 4 O at 1.93–2.21 Å
Li ×1 at 0.1248 0.4163 0.5331; neighbours 4 O at 1.93–2.06 Å
W ×1 at 0.3810 0.6705 0.6835; neighbours 6 O at 1.75–2.17 Å
W ×1 at 0.3345 0.3351 0.2382; neighbours 4 O at 1.75–1.80 Å
W ×1 at 0.6863 0.6563 0.3895; neighbours 4 O at 1.74–1.87 Å
W ×1 at 0.6979 0.3931 0.6859; neighbours 6 O at 1.74–2.18 Å
W ×1 at 0.0031 0.0550 0.5086; neighbours 4 O at 1.76–1.80 Å
W ×1 at 0.9657 0.4751 0.0061; neighbours 4 O at 1.75–1.82 Å
W ×1 at 0.4406 0.0248 0.9533; neighbours 4 O at 1.77–1.79 Å
O ×1 at 0.6113 0.9349 0.8648; neighbours 1 W at 1.79 Å, 2 Li at 1.89–2.00 Å
O ×1 at 0.1642 0.9427 0.4365; neighbours 1 W at 1.76 Å, 1 Li at 1.97 Å
O ×1 at 0.0943 0.4178 0.8737; neighbours 1 W at 1.75 Å, 1 Li at 1.84 Å
O ×1 at 0.5231 0.1693 0.0403; neighbours 1 W at 1.77 Å, 2 Li at 2.02–2.17 Å
O ×1 at 0.1002 0.1812 0.6079; neighbours 1 W at 1.80 Å, 3 Li at 2.00–2.38 Å
O ×1 at 0.0849 0.5984 0.0965; neighbours 1 W at 1.82 Å, 3 Li at 1.93–2.05 Å
O ×1 at 0.3208 0.8703 0.0585; neighbours 1 W at 1.78 Å, 2 Li at 1.91–1.96 Å
O ×1 at 0.8660 0.9079 0.6078; neighbours 1 W at 1.79 Å, 2 Li at 2.01–2.06 Å
O ×1 at 0.8587 0.3013 0.0965; neighbours 1 W at 1.78 Å, 2 Li at 1.90–1.94 Å
O ×1 at 0.3186 0.1156 0.8317; neighbours 1 W at 1.78 Å, 2 Li at 1.88–1.93 Å
O ×1 at 0.8968 0.1686 0.3861; neighbours 1 W at 1.78 Å, 2 Li at 1.90–1.95 Å
O ×1 at 0.8056 0.5986 0.9456; neighbours 1 W at 1.77 Å, 2 Li at 1.86–2.15 Å
O ×1 at 0.2216 0.6126 0.5951; neighbours 1 W at 1.76 Å, 2 Li at 2.02–2.08 Å
O ×1 at 0.2766 0.7201 0.8303; neighbours 1 W at 1.75 Å, 2 Li at 2.05–2.21 Å
O ×1 at 0.4427 0.8719 0.6103; neighbours 1 W at 1.79 Å, 3 Li at 2.06–2.33 Å
O ×1 at 0.1904 0.2232 0.1703; neighbours 1 W at 1.75 Å, 1 Li at 1.87 Å
O ×1 at 0.4386 0.4779 0.1108; neighbours 1 W at 1.79 Å, 2 Li at 1.87 Å
O ×1 at 0.4619 0.1982 0.3317; neighbours 1 W at 1.79 Å, 2 Li at 1.93–1.96 Å
O ×1 at 0.9007 0.7083 0.3849; neighbours 1 W at 1.78 Å, 2 Li at 1.92–2.03 Å
O ×1 at 0.6729 0.4892 0.3056; neighbours 1 W at 1.74 Å, 1 Li at 1.97 Å
O ×1 at 0.5668 0.8174 0.3284; neighbours 1 W at 1.74 Å, 1 Li at 1.94 Å
O ×1 at 0.8918 0.4790 0.6114; neighbours 1 W at 1.77 Å, 2 Li at 1.97–2.06 Å
O ×1 at 0.7425 0.2966 0.8376; neighbours 1 W at 1.74 Å, 2 Li at 2.05–2.16 Å
O ×1 at 0.6577 0.2315 0.5979; neighbours 1 W at 1.77 Å, 2 Li at 2.06–2.21 Å
O ×1 at 0.5904 0.5874 0.5603; neighbours 3 W at 1.87–2.18 Å
O ×1 at 0.5621 0.5598 0.8022; neighbours 1 O at 1.52 Å, 2 W at 2.14–2.17 Å, 1 Li at 2.18 Å
O ×1 at 0.4478 0.4347 0.7616; neighbours 1 O at 1.52 Å, 2 W at 2.11–2.13 Å
O ×1 at 0.2131 0.4480 0.3505; neighbours 1 W at 1.80 Å, 2 Li at 1.93 Å
O ×1 at 0.0203 0.9252 0.8572; neighbours 1 O at 1.34 Å, 3 Li at 2.00–2.07 Å
O ×1 at 0.9432 0.9397 0.1487; neighbours 1 O at 1.34 Å, 2 Li at 1.87–1.93 Å
O ×1 at 0.8030 0.9159 0.0958; neighbours 1 O at 1.34 Å, 3 Li at 2.00–2.46 Å
O ×1 at 0.9663 0.0738 0.8748; neighbours 1 O at 1.34 Å, 3 Li at 1.94–2.44 Å
Volume 685.1 Å³ per formula unit, formation energy -10632 kJ/mol

### Li2WO4
Space group R-3 (No. 148), 126 atoms in the conventional cell
Cell: a = 14.286 Å, c = 9.541 Å
Li ×18 at 0.8097 0.0240 0.9151; neighbours 4 O at 1.92–1.98 Å
Li ×18 at 0.4555 0.1412 0.7469; neighbours 4 O at 1.93–1.98 Å
W ×18 at 0.8624 0.3134 0.0826; neighbours 4 O at 1.77 Å
O ×18 at 0.2424 0.4504 0.7633; neighbours 1 W at 1.78 Å, 2 Li at 1.97 Å
O ×18 at 0.4523 0.2072 0.9276; neighbours 1 W at 1.78 Å, 2 Li at 1.94–1.98 Å
O ×18 at 0.7768 0.2353 0.5830; neighbours 1 W at 1.78 Å, 2 Li at 1.92–1.94 Å
O ×18 at 0.0051 0.6676 0.9187; neighbours 1 W at 1.77 Å, 2 Li at 1.93 Å
Volume 93.7 Å³ per formula unit, formation energy -1610 kJ/mol

### Li2WO12
Space group P2_1/c (No. 14), 60 atoms in the conventional cell
Cell: a = 6.164 Å, b = 11.683 Å, c = 11.341 Å, β = 92.79 °
Li ×4 at 0.5671 0.6704 0.2520; neighbours 5 O at 1.94–2.10 Å
Li ×4 at 0.0743 0.8302 0.3665; neighbours 4 O at 1.93–2.06 Å
W ×4 at 0.0156 0.6404 0.1800; neighbours 7 O at 1.73–2.08 Å
O ×4 at 0.0888 0.6489 0.0353; neighbours 1 W at 1.73 Å, 1 Li at 1.93 Å
O ×4 at 0.5289 0.6426 0.9495; neighbours 1 O at 1.20 Å
O ×4 at 0.8508 0.7174 0.3148; neighbours 1 O at 1.52 Å, 2 Li at 1.94–1.97 Å, 1 W at 2.08 Å
O ×4 at 0.8201 0.7714 0.1928; neighbours 1 O at 1.52 Å, 1 W at 1.96 Å, 1 Li at 2.09 Å
O ×4 at 0.9328 0.4838 0.2106; neighbours 1 O at 1.49 Å, 1 W at 1.94 Å, 1 Li at 2.00 Å
O ×4 at 0.7468 0.5512 0.1584; neighbours 1 O at 1.49 Å, 1 W at 1.96 Å, 1 Li at 2.10 Å
O ×4 at 0.2582 0.7387 0.2520; neighbours 1 O at 1.51 Å, 1 W at 2.03 Å, 2 Li at 2.06 Å
O ×4 at 0.2750 0.6127 0.2796; neighbours 1 O at 1.51 Å, 1 W at 1.94 Å, 1 Li at 1.96 Å
O ×4 at 0.5574 0.0666 0.8782; neighbours 1 O at 1.21 Å
O ×4 at 0.5536 0.1310 0.9611; neighbours 1 O at 1.21 Å
O ×4 at 0.9582 0.9534 0.0042; neighbours 1 O at 1.21 Å
O ×4 at 0.6420 0.5756 0.9001; neighbours 1 O at 1.20 Å
Volume 203.9 Å³ per formula unit, formation energy -1337 kJ/mol

### Li12W7O28
Space group R3m (No. 160), 141 atoms in the conventional cell
Cell: a = 11.862 Å, c = 14.597 Å
Li ×9 at 0.2460 0.4920 0.9078; neighbours 5 O at 1.93–2.35 Å
Li ×9 at 0.4760 0.9519 0.3693; neighbours 5 O at 1.92–2.36 Å
Li ×18 at 0.6546 0.6128 0.1946; neighbours 5 O at 1.93–2.37 Å
W ×3 at 0.3333 0.6667 0.5122; neighbours 6 O at 1.76–2.17 Å
W ×9 at 0.0966 0.1933 0.0525; neighbours 6 O at 1.76–2.20 Å
W ×9 at 0.9994 0.4997 0.0011; neighbours 4 O at 1.77 Å
O ×9 at 0.4191 0.8382 0.9600; neighbours 1 W at 1.77 Å, 2 Li at 1.93 Å
O ×9 at 0.5023 0.0046 0.1229; neighbours 1 W at 1.78 Å, 2 Li at 1.94 Å
O ×18 at 0.3298 0.4127 0.2934; neighbours 1 W at 1.78 Å, 2 Li at 1.92 Å
O ×3 at 0.3333 0.6667 0.7733; neighbours 3 W at 2.14 Å
O ×9 at 0.6009 0.2017 0.2954; neighbours 3 W at 2.17–2.20 Å
O ×9 at 0.1539 0.3077 0.9613; neighbours 1 W at 1.78 Å, 3 Li at 2.05–2.34 Å
O ×9 at 0.4124 0.8248 0.4660; neighbours 1 W at 1.76 Å, 3 Li at 1.92–2.37 Å
O ×18 at 0.7659 0.7634 0.1184; neighbours 1 W at 1.76 Å, 3 Li at 1.95–2.36 Å
Volume 592.9 Å³ per formula unit, formation energy -10145 kJ/mol

### Li6WO6
Space group R-3 (No. 148), 39 atoms in the conventional cell
Cell: a = 5.671 Å, c = 13.503 Å
Li ×18 at 0.3531 0.0729 0.5618; neighbours 4 O at 1.89–2.04 Å
W ×3 at 0.3333 0.6667 0.6667; neighbours 6 O at 1.92 Å
O ×18 at 0.3817 0.0657 0.4152; neighbours 4 Li at 1.89–2.04 Å, 1 W at 1.92 Å
Volume 125.4 Å³ per formula unit, formation energy -2836 kJ/mol

### Li3W8O24
Space group C2 (No. 5), 70 atoms in the conventional cell
Cell: a = 10.462 Å, b = 7.445 Å, c = 10.472 Å, β = 90.40 °
Li ×4 at 0.2542 0.4999 0.7452; neighbours 4 O at 2.09–2.14 Å
Li ×2 at 0.0000 0.0023 0.0000; neighbours 4 O at 2.09–2.11 Å
W ×4 at 0.2452 0.2704 0.0074; neighbours 6 O at 1.79–2.06 Å
W ×4 at 0.7464 0.2604 0.5078; neighbours 6 O at 1.85–1.99 Å
W ×4 at 0.9927 0.7336 0.7518; neighbours 6 O at 1.83–2.01 Å
W ×4 at 0.9921 0.2369 0.2563; neighbours 6 O at 1.82–2.04 Å
O ×4 at 0.7958 0.5041 0.9970; neighbours 2 W at 1.79–2.06 Å
O ×4 at 0.2881 0.5040 0.4999; neighbours 2 W at 1.85–1.96 Å
O ×4 at 0.0013 0.4952 0.2068; neighbours 2 W at 1.83–1.99 Å
O ×4 at 0.0013 0.9964 0.7107; neighbours 2 W at 1.82–2.01 Å
O ×4 at 0.8471 0.2014 0.8492; neighbours 2 W at 1.86–2.04 Å, 1 Li at 2.09 Å
O ×4 at 0.8516 0.7100 0.3459; neighbours 2 W at 1.89–1.94 Å, 1 Li at 2.14 Å
O ×4 at 0.8464 0.7969 0.8503; neighbours 2 W at 1.91–1.97 Å, 1 Li at 2.10 Å
O ×4 at 0.8479 0.2903 0.3494; neighbours 2 W at 1.85–1.99 Å, 1 Li at 2.13 Å
O ×4 at 0.1014 0.8015 0.8999; neighbours 2 W at 1.88–1.98 Å, 1 Li at 2.11 Å
O ×4 at 0.1043 0.2915 0.3925; neighbours 2 W at 1.89 Å
O ×4 at 0.1020 0.1986 0.9003; neighbours 2 W at 1.93 Å, 1 Li at 2.09 Å
O ×4 at 0.1051 0.7078 0.3944; neighbours 2 W at 1.85–1.93 Å
Volume 407.8 Å³ per formula unit, formation energy -7551 kJ/mol

* * *

Crystal structures (±0.7 kcal/mol per atom)

### LiW2O4
Space group I-4m2 (No. 119), 28 atoms in the conventional cell
Cell: a = 6.162 Å, c = 7.588 Å
Li ×2 at 0.5000 0.5000 0.5000
Li ×2 at 0.5000 0.0000 0.2500
W ×8 at 0.0000 0.7686 0.3956
O ×8 at 0.2231 0.0000 0.3308
O ×8 at 0.7933 0.5000 0.3823
Volume 72.0 Å³ per formula unit, formation energy -319 kcal/mol

### Li3W8O24
Space group P23 (No. 195), 35 atoms in the conventional cell
Cell: a = 7.408 Å
Li ×3 at 0.5000 0.0000 0.0000
W ×4 at 0.7596 0.7596 0.7596
W ×4 at 0.7394 0.2606 0.7394
O ×12 at 0.7058 0.8040 0.0021
O ×12 at 0.4976 0.7910 0.2925
Volume 406.6 Å³ per formula unit, formation energy -1805 kcal/mol

### LiY3WO8
Space group C222 (No. 21), 26 atoms in the conventional cell
Cell: a = 5.647 Å, b = 11.052 Å, c = 6.076 Å
Li ×2 at 0.5000 0.0000 0.5000
Y ×4 at 0.2500 0.7500 0.2437
Y ×2 at 0.5000 0.0000 0.0000
W ×2 at 0.5000 0.5000 0.5000
O ×4 at 0.5000 0.6754 0.5000
O ×4 at 0.5000 0.8051 0.0000
O ×8 at 0.2453 0.9703 0.2875
Volume 189.6 Å³ per formula unit, formation energy -961 kcal/mol

### LiYW2O8
Space group P2/c (No. 13), 24 atoms in the conventional cell
Cell: a = 4.962 Å, b = 5.802 Å, c = 10.825 Å, β = 113.29 °
Li ×2 at 0.5000 0.2501 0.7500
Y ×2 at 0.0000 0.6959 0.7500
W ×4 at 0.7661 0.1811 0.5177
O ×4 at 0.2112 0.6263 0.6058
O ×4 at 0.7258 0.3711 0.6375
O ×4 at 0.1465 0.0819 0.6145
O ×4 at 0.6454 0.8908 0.5952
Volume 143.1 Å³ per formula unit, formation energy -753 kcal/mol

### LiYO3
Space group P1 (No. 1), 5 atoms in the conventional cell
Cell: a = 3.370 Å, b = 3.793 Å, c = 4.766 Å, α = 80.53 °, β = 83.37 °, γ = 71.66 °
Li ×1 at 0.4760 0.4472 0.4318
Y ×1 at 0.0695 0.9939 0.9689
O ×1 at 0.8851 0.7123 0.4257
O ×1 at 0.4120 0.3772 0.0388
O ×1 at 0.6574 0.9695 0.6348
Volume 56.9 Å³ per formula unit, formation energy -287 kcal/mol

### Li3Y3ZrO8
Space group C222 (No. 21), 30 atoms in the conventional cell
Cell: a = 6.157 Å, b = 10.499 Å, c = 6.057 Å
Li ×4 at 0.2500 0.2500 0.2588
Li ×2 at 0.0000 0.5000 0.5000
Y ×4 at 0.7500 0.2500 0.2464
Y ×2 at 0.0000 0.0000 0.5000
Zr ×2 at 0.5000 0.0000 0.0000
O ×8 at 0.7248 0.0302 0.2565
O ×4 at 0.0000 0.2958 0.0000
O ×4 at 0.0000 0.7848 0.5000
Volume 195.8 Å³ per formula unit, formation energy -1164 kcal/mol